# Relaxed crystal structure (calculated, ±1.2 kcal/mol per atom)

### Ca3Nb2N4
Space group P1 (No. 1), 18 atoms in the conventional cell
Cell: a = 5.286 Å, b = 7.968 Å, c = 8.290 Å, α = 118.03 °, β = 91.08 °, γ = 90.78 °
Ca ×1; neighbours 4 N at 2.37–2.91 Å
Ca ×1; neighbours 4 N at 2.40–2.76 Å
Ca ×1; neighbours 4 N at 2.40–3.02 Å
Ca ×1; neighbours 4 N at 2.43–3.06 Å
Ca ×1; neighbours 5 N at 2.37–3.06 Å
Ca ×1; neighbours 5 N at 2.40–3.10 Å
Nb ×1; neighbours 4 N at 1.87–2.18 Å
Nb ×1; neighbours 4 N at 1.94–2.18 Å
Nb ×1; neighbours 4 N at 1.96–2.36 Å
Nb ×1; neighbours 4 N at 1.95–2.15 Å
N ×1; neighbours 2 Nb at 2.01–2.08 Å, 3 Ca at 2.43–2.91 Å
N ×1; neighbours 2 Nb at 2.01–2.10 Å, 4 Ca at 2.40–3.06 Å
N ×1; neighbours 2 Nb at 1.87–2.36 Å, 4 Ca at 2.40–3.10 Å
N ×1; neighbours 2 Nb at 1.94–2.15 Å, 3 Ca at 2.37–3.06 Å
N ×1; neighbours 2 Nb at 1.96–2.13 Å, 3 Ca at 2.42–2.59 Å
N ×1; neighbours 2 Nb at 1.96–2.18 Å, 3 Ca at 2.37–2.44 Å
N ×1; neighbours 2 Nb at 2.00–2.09 Å, 3 Ca at 2.40–2.54 Å
N ×1; neighbours 2 Nb at 1.95–2.18 Å, 3 Ca at 2.41–2.45 Å
Volume 154.0 Å³ per formula unit, formation energy -164 kcal/mol

# Relaxed crystal structures (±0.05 eV/atom)

### PrSe4O11
Space group P2_1/c (No. 14), 64 atoms in the conventional cell
Cell: a = 11.059 Å, b = 7.151 Å, c = 11.051 Å, β = 95.47 °
Pr ×4; neighbours 10 O at 2.44–2.77 Å
Se ×4; neighbours 3 O at 1.62–1.77 Å
Se ×4; neighbours 4 O at 1.59–1.80 Å
Se ×4; neighbours 3 O at 1.66–1.85 Å
Se ×4; neighbours 3 O at 1.67–1.84 Å
O ×4; neighbours 1 Se at 1.62 Å, 1 Pr at 2.53 Å
O ×4; neighbours 2 Se at 1.77–1.80 Å
O ×4; neighbours 1 Se at 1.63 Å, 1 Pr at 2.66 Å
O ×4; neighbours 1 Se at 1.61 Å, 1 Pr at 2.77 Å
O ×4; neighbours 1 Se at 1.62 Å, 1 Pr at 2.50 Å
O ×4; neighbours 1 Se at 1.59 Å
O ×4; neighbours 1 Se at 1.66 Å, 1 Pr at 2.44 Å
O ×4; neighbours 1 Se at 1.68 Å, 1 Pr at 2.48 Å
O ×4; neighbours 2 Se at 1.84 Å, 1 Pr at 2.74 Å
O ×4; neighbours 1 Se at 1.67 Å, 1 Pr at 2.58 Å
O ×4; neighbours 1 Se at 1.68 Å, 2 Pr at 2.51–2.55 Å
Volume 217.5 Å³ per formula unit, formation energy -1.207 eV/atom

### MgFe8O14F2
Space group P1 (No. 1), 25 atoms in the conventional cell
Cell: a = 4.862 Å, b = 4.905 Å, c = 11.205 Å, α = 88.85 °, β = 89.33 °, γ = 85.31 °
Mg ×1; neighbours 5 O at 1.90–2.27 Å, 1 F at 2.04 Å
Fe ×1; neighbours 5 O at 1.73–2.08 Å, 1 F at 2.01 Å
Fe ×1; neighbours 6 O at 1.72–2.08 Å
Fe ×1; neighbours 5 O at 1.89–2.08 Å, 1 F at 2.09 Å
Fe ×1; neighbours 5 O at 1.84–2.14 Å
Fe ×1; neighbours 5 O at 1.79–1.95 Å
Fe ×1; neighbours 5 O at 1.83–2.18 Å, 1 F at 1.95 Å
Fe ×1; neighbours 5 O at 1.78–1.95 Å, 1 F at 2.44 Å
Fe ×1; neighbours 4 O at 1.85–1.92 Å, 1 F at 2.19 Å
O ×1; neighbours 2 Fe at 1.73–1.93 Å
O ×1; neighbours 3 Fe at 1.88–2.18 Å, 1 Mg at 2.19 Å
O ×1; neighbours 3 Fe at 1.93–2.06 Å, 1 Mg at 2.27 Å
O ×1; neighbours 3 Fe at 1.85–2.02 Å
O ×1; neighbours 3 Fe at 1.78–2.08 Å
O ×1; neighbours 3 Fe at 1.79–2.08 Å
O ×1; neighbours 3 Fe at 1.83–1.92 Å
O ×1; neighbours 3 Fe at 1.89–2.06 Å, 1 Mg at 1.91 Å
O ×1; neighbours 3 Fe at 1.78–2.07 Å
O ×1; neighbours 3 Fe at 1.80–2.07 Å
O ×1; neighbours 3 Fe at 1.84–2.06 Å, 1 Mg at 1.90 Å
O ×1; neighbours 3 Fe at 1.89–1.95 Å
O ×1; neighbours 2 Fe at 1.72–2.02 Å
O ×1; neighbours 3 Fe at 1.93–2.14 Å, 1 Mg at 2.20 Å
F ×1; neighbours 3 Fe at 1.95–2.19 Å
F ×1; neighbours 2 Fe at 2.01–2.44 Å, 1 Mg at 2.04 Å
Volume 266.2 Å³ per formula unit, formation energy -1.610 eV/atom

### La3B2N5
Space group P2_1/c (No. 14), 80 atoms in the conventional cell
Cell: a = 9.664 Å, b = 14.711 Å, c = 7.598 Å, β = 90.00 °
La ×4; neighbours 9 N at 2.47–3.05 Å
La ×4; neighbours 8 N at 2.54–2.93 Å
La ×4; neighbours 8 N at 2.41–2.89 Å
La ×4; neighbours 8 N at 2.52–2.98 Å
La ×4; neighbours 8 N at 2.58–2.82 Å
La ×4; neighbours 7 N at 2.43–2.80 Å
B ×4; neighbours 3 N at 1.42–1.49 Å
B ×4; neighbours 3 N at 1.44–1.49 Å
B ×4; neighbours 3 N at 1.42–1.49 Å
B ×4; neighbours 3 N at 1.45–1.48 Å
N ×4; neighbours 1 B at 1.42 Å, 5 La at 2.46–3.05 Å
N ×4; neighbours 2 B at 1.48 Å, 4 La at 2.62–2.84 Å
N ×4; neighbours 2 B at 1.48 Å, 4 La at 2.64–2.78 Å
N ×4; neighbours 1 B at 1.45 Å, 5 La at 2.47–2.98 Å
N ×4; neighbours 1 B at 1.42 Å, 5 La at 2.43–2.98 Å
N ×4; neighbours 1 B at 1.48 Å, 5 La at 2.41–2.82 Å
N ×4; neighbours 6 La at 2.50–2.85 Å
N ×4; neighbours 1 B at 1.48 Å, 5 La at 2.44–2.76 Å
N ×4; neighbours 1 B at 1.44 Å, 5 La at 2.54–2.79 Å
N ×4; neighbours 2 B at 1.49 Å, 4 La at 2.62–2.84 Å
Volume 135.0 Å³ per formula unit, formation energy -1.475 eV/atom